Crystal structures (calculated, from a machine-learned potential, ±0.03 eV/atom)

CdN4O6
Space group P1 (No. 1), 11 atoms in the conventional cell
Cell: a = 5.110 Å, b = 5.114 Å, c = 7.096 Å, α = 75.95 °, β = 83.71 °, γ = 86.80 °
Cd ×1 at 0.4322 0.4405 0.5191; neighbours 5 O at 2.33–2.61 Å
N ×1 at 0.4489 0.9047 0.5033; neighbours 2 O at 1.24 Å
N ×1 at 0.8925 0.4657 0.5068; neighbours 2 O at 1.25 Å
N ×1 at 0.5562 0.5294 0.9904; neighbours 2 O at 1.19 Å
N ×1 at 0.0652 0.0318 0.1024
O ×1 at 0.5396 0.0781 0.3600; neighbours 1 N at 1.24 Å, 1 Cd at 2.40 Å
O ×1 at 0.3644 0.9839 0.6528; neighbours 1 N at 1.25 Å, 1 Cd at 2.33 Å
O ×1 at 0.0476 0.4579 0.3597; neighbours 1 N at 1.25 Å, 1 Cd at 2.36 Å
O ×1 at 0.9921 0.4807 0.6562; neighbours 1 N at 1.25 Å, 1 Cd at 2.37 Å
O ×1 at 0.4759 0.4037 0.8875; neighbours 1 N at 1.20 Å, 1 Cd at 2.61 Å
O ×1 at 0.6853 0.7235 0.9619; neighbours 1 N at 1.19 Å
Volume 178.7 Å³ per formula unit, formation energy 0.217 eV/atom

CdP3NO9
Space group Ama2 (No. 40), 56 atoms in the conventional cell
Cell: a = 10.211 Å, b = 7.097 Å, c = 12.368 Å
Cd ×4 at 0.0000 0.0000 0.9834; neighbours 6 O at 2.18–2.48 Å
P ×4 at 0.7500 0.2017 0.6368; neighbours 4 O at 1.51–1.55 Å
P ×4 at 0.7500 0.8048 0.5681; neighbours 4 O at 1.47–1.63 Å
P ×4 at 0.7500 0.9019 0.8020; neighbours 4 O at 1.47–1.64 Å
N ×4 at 0.0000 0.5000 0.8366
O ×8 at 0.8751 0.8755 0.8586; neighbours 1 P at 1.47 Å, 1 Cd at 2.19 Å
O ×8 at 0.8625 0.3361 0.6192; neighbours 1 P at 1.51 Å, 1 Cd at 2.48 Å
O ×8 at 0.8757 0.7398 0.5234; neighbours 1 P at 1.47 Å, 1 Cd at 2.18 Å
O ×4 at 0.7500 0.1159 0.7515; neighbours 2 P at 1.54–1.64 Å
O ×4 at 0.7500 0.0340 0.5570; neighbours 2 P at 1.55–1.63 Å
O ×4 at 0.7500 0.7782 0.6955; neighbours 2 P at 1.58 Å
Volume 224.1 Å³ per formula unit, formation energy -1.554 eV/atom

CdPNO5
Space group Pmn2_1 (No. 31), 16 atoms in the conventional cell
Cell: a = 5.964 Å, b = 7.055 Å, c = 5.496 Å
Cd ×2 at 0.0000 0.5156 0.4493; neighbours 6 O at 2.14–2.42 Å
P ×2 at 0.0000 0.2810 0.9005; neighbours 4 O at 1.48–1.66 Å
N ×2 at 0.5000 0.0483 0.1798; neighbours 2 O at 1.19–1.37 Å
O ×4 at 0.2049 0.3522 0.7629; neighbours 1 P at 1.52 Å, 2 Cd at 2.24–2.41 Å
O ×2 at 0.0000 0.3057 0.1688; neighbours 1 P at 1.48 Å, 1 Cd at 2.14 Å
O ×2 at 0.5000 0.2139 0.2193; neighbours 1 N at 1.19 Å, 1 Cd at 2.42 Å
O ×2 at 0.0000 0.0456 0.8987; neighbours 1 N at 1.37 Å, 1 P at 1.66 Å
Volume 115.6 Å³ per formula unit, formation energy -1.425 eV/atom

Cd6P7NO24
Space group P1 (No. 1), 76 atoms in the conventional cell
Cell: a = 5.422 Å, b = 6.784 Å, c = 27.102 Å, α = 89.95 °, β = 89.84 °, γ = 72.80 °
Cd: neighbours 6 O at 2.14–2.56 Å
P: neighbours 4 O at 1.48–1.67 Å
N: neighbours 1 to 2 O at 1.36–1.55 Å
O: neighbours 1 to 2 P at 1.48–1.67 Å, 0 to 2 Cd at 2.14–2.56 Å, 0 to 1 N at 1.36–1.55 Å
Volume 476.2 Å³ per formula unit, formation energy -2.058 eV/atom